Crystal structures (computed, from a machine-learned potential, ±0.03 eV per atom)

### Li4V3P8O29
Space group P1 (No. 1), 88 atoms in the conventional cell
Cell: a = 9.495 Å, b = 9.586 Å, c = 14.410 Å, α = 91.86 °, β = 90.13 °, γ = 119.58 °
Li: neighbours 3 to 4 O at 1.82–2.34 Å
V: neighbours 6 O at 1.74–2.06 Å
P: neighbours 4 O at 1.46–1.61 Å
O: neighbours 1 to 2 P at 1.46–1.61 Å, 0 to 2 Li at 1.82–2.34 Å, 0 to 1 V at 1.74–2.06 Å
Volume 569.9 Å³ per formula unit, formation energy -106.53 eV per formula unit

---

### Li3VP2O8
Space group Pca2_1 (No. 29), 112 atoms in the conventional cell
Cell: a = 12.022 Å, b = 5.029 Å, c = 17.552 Å
Li ×4 at 0.8417 0.5908 0.2440; neighbours 4 O at 1.95–2.26 Å
Li ×4 at 0.9662 0.5925 0.0514; neighbours 5 O at 1.94–2.36 Å
Li ×4 at 0.1881 0.4363 0.4056; neighbours 4 O at 1.91–2.34 Å
Li ×4 at 0.5537 0.9601 0.8246; neighbours 4 O at 1.90–2.33 Å
Li ×4 at 0.2852 0.9017 0.1780; neighbours 5 O at 1.93–2.33 Å
Li ×4 at 0.1015 0.8888 0.4934; neighbours 4 O at 1.93–2.09 Å
V ×4 at 0.5827 0.5898 0.2353; neighbours 7 O at 2.04–2.17 Å
V ×4 at 0.6668 0.9309 0.9944; neighbours 7 O at 2.02–2.19 Å
P ×4 at 0.2222 0.5035 0.0833; neighbours 4 O at 1.52–1.55 Å
P ×4 at 0.4465 0.5443 0.4007; neighbours 4 O at 1.52–1.56 Å
P ×4 at 0.2002 0.9409 0.3297; neighbours 4 O at 1.52–1.55 Å
P ×4 at 0.0282 0.9819 0.1466; neighbours 4 O at 1.52–1.55 Å
O ×4 at 0.9619 0.4991 0.3134; neighbours 1 P at 1.56 Å, 2 Li at 1.95–2.33 Å, 1 V at 2.05 Å
O ×4 at 0.2270 0.5299 0.1710; neighbours 1 P at 1.55 Å, 2 Li at 1.98–2.00 Å, 1 V at 2.16 Å
O ×4 at 0.6080 0.5889 0.0572; neighbours 1 P at 1.52 Å, 1 Li at 1.94 Å, 1 V at 2.16 Å
O ×4 at 0.0478 0.5514 0.4452; neighbours 1 P at 1.52 Å, 3 Li at 1.91–2.01 Å
O ×4 at 0.8452 0.6303 0.4182; neighbours 1 P at 1.53 Å, 1 Li at 1.93 Å, 1 V at 2.02 Å
O ×4 at 0.1824 0.6441 0.3112; neighbours 1 P at 1.54 Å, 1 Li at 1.96 Å, 1 V at 2.14 Å
O ×4 at 0.8008 0.7086 0.0503; neighbours 1 P at 1.54 Å, 1 Li at 2.07 Å, 1 V at 2.19 Å
O ×4 at 0.9966 0.7101 0.1800; neighbours 1 P at 1.53 Å, 1 V at 2.07 Å, 2 Li at 2.26–2.36 Å
O ×4 at 0.2542 0.7785 0.0521; neighbours 1 P at 1.54 Å, 1 V at 2.06 Å, 2 Li at 2.09–2.33 Å
O ×4 at 0.0501 0.8023 0.6776; neighbours 1 P at 1.54 Å, 1 Li at 2.04 Å, 1 V at 2.17 Å
O ×4 at 0.0761 0.8387 0.9178; neighbours 1 P at 1.54 Å, 1 Li at 1.94 Å, 1 V at 2.08 Å
O ×4 at 0.5961 0.8924 0.3119; neighbours 1 P at 1.54 Å, 1 Li at 1.96 Å, 1 V at 2.04 Å
O ×4 at 0.7008 0.9509 0.7852; neighbours 1 P at 1.52 Å, 3 Li at 1.90–2.03 Å
O ×4 at 0.4765 0.9544 0.5587; neighbours 1 P at 1.55 Å, 2 Li at 1.95–2.05 Å, 1 V at 2.14 Å
O ×4 at 0.2116 0.9755 0.4173; neighbours 1 P at 1.55 Å, 2 Li at 1.93–2.34 Å, 1 V at 2.05 Å
O ×4 at 0.6423 0.9241 0.1726; neighbours 1 P at 1.52 Å, 1 Li at 1.93 Å, 1 V at 2.13 Å
Volume 132.7 Å³ per formula unit, formation energy -36.39 eV per formula unit

---

### Li2V3P9O28
Space group P-1 (No. 2), 42 atoms in the conventional cell
Cell: a = 6.981 Å, b = 8.912 Å, c = 9.107 Å, α = 111.55 °, β = 109.73 °, γ = 98.09 °
Li ×2 at 0.2128 0.9170 0.7470; neighbours 3 O at 2.02–2.04 Å
V ×1 at 0.0000 0.5000 0.5000; neighbours 6 O at 1.94–2.02 Å
V ×2 at 0.2648 0.0216 0.2596; neighbours 6 O at 1.90–2.14 Å
P ×2 at 0.2844 0.7592 0.4385; neighbours 4 O at 1.49–1.60 Å
P ×2 at 0.8125 0.7597 0.9656; neighbours 4 O at 1.49–1.59 Å
P ×2 at 0.6339 0.6608 0.3886; neighbours 4 O at 1.49–1.58 Å
P ×2 at 0.1804 0.6980 0.9219; neighbours 4 O at 1.50–1.60 Å
P ×1 at 0.5000 0.5000 0.0000; neighbours 6 O at 1.68 Å
O ×2 at 0.4143 0.8851 0.6295; neighbours 1 P at 1.52 Å, 1 V at 2.02 Å, 1 Li at 2.03 Å
O ×2 at 0.9247 0.9164 0.1388; neighbours 1 P at 1.51 Å, 1 Li at 2.04 Å, 1 V at 2.14 Å
O ×2 at 0.3099 0.8773 0.0532; neighbours 1 P at 1.50 Å, 1 V at 2.01 Å
O ×2 at 0.7619 0.8399 0.5229; neighbours 1 P at 1.51 Å, 1 V at 2.00 Å
O ×2 at 0.7445 0.7961 0.8115; neighbours 1 P at 1.49 Å, 1 V at 1.96 Å
O ×2 at 0.2661 0.8363 0.3159; neighbours 1 P at 1.49 Å, 1 V at 1.90 Å
O ×2 at 0.5983 0.6515 0.2062; neighbours 2 P at 1.56–1.68 Å
O ×2 at 0.1169 0.6903 0.7430; neighbours 1 P at 1.51 Å, 1 V at 2.02 Å, 1 Li at 2.02 Å
O ×2 at 0.6156 0.6419 0.9503; neighbours 2 P at 1.54–1.68 Å
O ×2 at 0.0728 0.6622 0.4124; neighbours 1 P at 1.50 Å, 1 V at 1.97 Å
O ×2 at 0.4048 0.6223 0.3862; neighbours 2 P at 1.58–1.60 Å
O ×2 at 0.9695 0.6482 0.9477; neighbours 2 P at 1.59 Å
O ×2 at 0.2761 0.5599 0.9489; neighbours 2 P at 1.54–1.69 Å
O ×2 at 0.7157 0.5243 0.4193; neighbours 1 P at 1.49 Å, 1 V at 1.94 Å
Volume 472.9 Å³ per formula unit, formation energy -105.17 eV per formula unit